# Crystal structures (computed, ±0.07 eV/atom)

MgCeS3
Space group R-3 (No. 148), 30 atoms in the conventional cell
Cell: a = 6.753 Å, c = 17.470 Å
Ce ×6 at 0.3333 0.6667 0.0181; neighbours 6 S at 2.68–2.73 Å
Mg ×6 at 0.0000 0.0000 0.1493; neighbours 6 S at 2.57–2.68 Å
S ×18 at 0.3079 0.0094 0.2481; neighbours 2 Mg at 2.57–2.68 Å, 2 Ce at 2.68–2.73 Å
Volume 115.0 Å³ per formula unit, formation energy -1.736 eV/atom
Same arrangement of atoms: FeTiO3, MgDySe3, MgErSe3, MnSnO3

---

NaHPO3
Space group P2_1/c (No. 14), 48 atoms in the conventional cell
Cell: a = 6.355 Å, b = 13.322 Å, c = 9.442 Å, β = 93.40 °
Na ×4 at 0.9966 0.1223 0.5019; neighbours 4 O at 2.25–2.40 Å
Na ×4 at 0.4995 0.1315 0.9998; neighbours 4 O at 2.28–2.33 Å
P ×4 at 0.9998 0.3333 0.4993; neighbours 4 O at 1.48–1.60 Å
P ×4 at 0.1014 0.5002 0.3152; neighbours 4 O at 1.48–1.61 Å
H ×4 at 0.4856 0.1786 0.2841
H ×4 at 0.5297 0.9981 0.4670
O ×4 at 0.1989 0.7245 0.4909; neighbours 1 P at 1.49 Å, 2 Na at 2.28–2.39 Å
O ×4 at 0.1970 0.2748 0.4905; neighbours 1 P at 1.48 Å, 2 Na at 2.29–2.40 Å
O ×4 at 0.3120 0.4999 0.3916; neighbours 1 P at 1.48 Å, 2 Na at 2.32 Å
O ×4 at 0.0373 0.0921 0.1316; neighbours 2 P at 1.60 Å
O ×4 at 0.9639 0.4072 0.3660; neighbours 2 P at 1.60 Å
O ×4 at 0.9206 0.0010 0.3416; neighbours 1 P at 1.48 Å, 2 Na at 2.25 Å
Volume 99.7 Å³ per formula unit, formation energy -1.860 eV/atom

---

Th2MnSi3
Space group Imm2 (No. 44), 12 atoms in the conventional cell
Cell: a = 4.000 Å, b = 4.237 Å, c = 14.285 Å
Th ×2 at 0.0000 0.5000 0.7451; neighbours 8 Si at 3.09–3.16 Å, 4 Mn at 3.19 Å, 8 Th at 4.00–4.24 Å
Th ×2 at 0.5000 0.5000 0.5014; neighbours 2 Mn at 3.09 Å, 10 Si at 3.13–3.24 Å, 8 Th at 4.00–4.24 Å
Mn ×2 at 0.5000 0.0000 0.8367; neighbours 3 Si at 2.34–2.38 Å, 6 Th at 3.09–3.19 Å
Si ×2 at 0.5000 0.5000 0.9130; neighbours 2 Mn at 2.38 Å, 1 Si at 2.40 Å, 6 Th at 3.12–3.17 Å
Si ×2 at 0.5000 0.0000 0.6727; neighbours 1 Mn at 2.34 Å, 2 Si at 2.39 Å, 6 Th at 3.09–3.24 Å
Si ×2 at 0.0000 0.0000 0.5810; neighbours 3 Si at 2.39 Å, 6 Th at 3.13–3.16 Å
Volume 121.0 Å³ per formula unit, formation energy -0.646 eV/atom

---

Nb2Ni3Ga
Space group P6_3/mmc (No. 194), 12 atoms in the conventional cell
Cell: a = 4.882 Å, c = 7.757 Å
Nb ×4 at 0.6667 0.3333 0.9428; neighbours 9 Ni at 2.75–2.86 Å, 3 Ga at 2.85 Å, 4 Nb at 2.96–2.99 Å
Ga ×2 at 0.0000 0.0000 0.0000; neighbours 6 Ni at 2.42 Å, 6 Nb at 2.85 Å
Ni ×6 at 0.1716 0.3431 0.7500; neighbours 4 Ni at 2.37–2.51 Å, 2 Ga at 2.42 Å, 6 Nb at 2.75–2.86 Å
Volume 80.1 Å³ per formula unit, formation energy -0.349 eV/atom
Same arrangement of atoms: Hf2V3Ru, Ca2Mg3Si, Zr2Fe3Al, Nb2FeCo3

---

AlSb
Space group Cmcm (No. 63), 8 atoms in the conventional cell
Cell: a = 5.545 Å, b = 6.442 Å, c = 5.212 Å
Al ×4 at 0.0000 0.8728 0.7500; neighbours 5 Sb at 2.76–2.84 Å
Sb ×4 at 0.0000 0.3014 0.7500; neighbours 5 Al at 2.76–2.84 Å
Volume 46.5 Å³ per formula unit, formation energy -0.045 eV/atom

---

ZnPb2N2
Space group Pmmn (No. 59), 10 atoms in the conventional cell, origin choice 2
Cell: a = 3.532 Å, b = 10.858 Å, c = 6.185 Å
Zn ×2 at 0.2500 0.7500 0.6673; neighbours 2 N at 1.82 Å
Pb ×4 at 0.2500 0.5350 0.2626; neighbours 3 N at 2.28–2.33 Å
N ×4 at 0.2500 0.9166 0.6296; neighbours 1 Zn at 1.82 Å, 3 Pb at 2.28–2.33 Å
Volume 118.6 Å³ per formula unit, formation energy 0.489 eV/atom